Crystal structure (computed, machine-learned potential, ±0.7 kcal/mol per atom)

Fe5O3F7
Space group P-1 (No. 2), 30 atoms in the conventional cell
Cell: a = 4.665 Å, b = 4.673 Å, c = 15.425 Å, α = 89.87 °, β = 89.93 °, γ = 88.95 °
Fe ×1 at 0.0000 0.0000 0.0000; neighbours 2 O at 1.91 Å, 4 F at 1.98–2.07 Å
Fe ×2 at 0.0362 0.9833 0.8071; neighbours 2 O at 1.85–1.87 Å, 4 F at 2.03–2.10 Å
Fe ×2 at 0.0256 0.9716 0.6011; neighbours 1 O at 1.94 Å, 5 F at 2.07–2.09 Å
Fe ×2 at 0.4660 0.4722 0.8949; neighbours 2 O at 1.94–1.98 Å, 4 F at 2.08–2.15 Å
Fe ×1 at 0.5000 0.5000 0.5000; neighbours 2 O at 1.91 Å, 4 F at 1.97–2.08 Å
Fe ×2 at 0.4817 0.5227 0.6997; neighbours 2 O at 1.85–1.87 Å, 4 F at 2.00–2.16 Å
O ×2 at 0.8183 0.8252 0.0967; neighbours 3 Fe at 1.87–1.94 Å
O ×2 at 0.6767 0.3221 0.4020; neighbours 3 Fe at 1.87–1.94 Å
O ×2 at 0.6966 0.3118 0.2050; neighbours 3 Fe at 1.85–1.98 Å
F ×2 at 0.7942 0.7871 0.9013; neighbours 3 Fe at 2.06–2.15 Å
F ×2 at 0.8102 0.7907 0.7062; neighbours 3 Fe at 2.00–2.10 Å
F ×2 at 0.7966 0.7960 0.4998; neighbours 3 Fe at 1.97–2.08 Å
F ×2 at 0.7899 0.8097 0.2956; neighbours 3 Fe at 2.02–2.09 Å
F ×2 at 0.6987 0.3027 0.9985; neighbours 3 Fe at 1.98–2.09 Å
F ×2 at 0.7082 0.2796 0.7908; neighbours 3 Fe at 2.06–2.15 Å
F ×2 at 0.7116 0.2889 0.6005; neighbours 3 Fe at 2.07–2.16 Å
Volume 168.1 Å³ per formula unit, formation energy −765 kcal/mol

Crystal structures (±0.03 eV/atom)

### Fe4O7F
Space group Cc (No. 9), 48 atoms in the conventional cell
Cell: a = 5.714 Å, b = 18.270 Å, c = 5.382 Å, β = 121.48 °
Fe ×4 at 0.5416 0.6899 0.4799; neighbours 5 O at 1.81–1.97 Å, 1 F at 2.02 Å
Fe ×4 at 0.5764 0.9415 0.5277; neighbours 5 O at 1.86–1.95 Å, 1 F at 2.10 Å
Fe ×4 at 0.5599 0.8077 0.9901; neighbours 5 O at 1.91–2.03 Å, 1 F at 2.01 Å
Fe ×4 at 0.0680 0.9341 0.4980; neighbours 6 O at 1.85–2.12 Å
O ×4 at 0.7130 0.7604 0.7898; neighbours 3 Fe at 1.84–1.92 Å
O ×4 at 0.4113 0.6415 0.6808; neighbours 3 Fe at 1.83–2.01 Å
O ×4 at 0.7319 0.9836 0.3313; neighbours 3 Fe at 1.87–1.95 Å
O ×4 at 0.6954 0.7334 0.2961; neighbours 3 Fe at 1.81–1.96 Å
O ×4 at 0.9114 0.6099 0.1944; neighbours 3 Fe at 1.86–2.03 Å
O ×4 at 0.4082 0.6106 0.1898; neighbours 3 Fe at 1.88–1.97 Å
O ×4 at 0.7309 0.5145 0.8306; neighbours 3 Fe at 1.85–2.12 Å
F ×4 at 0.4033 0.8638 0.1909; neighbours 3 Fe at 2.01–2.10 Å
Volume 119.8 Å³ per formula unit, formation energy -1.449 eV/atom

### Fe2O3F
Space group Amm2 (No. 38), 36 atoms in the conventional cell
Cell: a = 8.705 Å, b = 6.295 Å, c = 6.722 Å
Fe ×4 at 0.8309 0.0000 0.9990; neighbours 4 O at 1.89–1.93 Å, 2 F at 2.00–2.02 Å
Fe ×2 at 0.5000 0.0000 0.9813; neighbours 4 O at 1.86–1.97 Å, 2 F at 2.03 Å
Fe ×4 at 0.6668 0.0000 0.5256; neighbours 5 O at 1.85–1.92 Å, 1 F at 2.19 Å
Fe ×2 at 0.0000 0.0000 0.4628; neighbours 5 O at 1.91–1.96 Å, 1 F at 2.22 Å
O ×4 at 0.6692 0.0000 0.8111; neighbours 3 Fe at 1.86–1.92 Å
O ×4 at 0.5000 0.8118 0.5099; neighbours 3 Fe at 1.88–1.97 Å
O ×8 at 0.8257 0.8067 0.4985; neighbours 3 Fe at 1.85–1.96 Å
O ×2 at 0.0000 0.0000 0.1779; neighbours 3 Fe at 1.90 Å
F ×2 at 0.0000 0.0000 0.7936; neighbours 3 Fe at 2.02–2.22 Å
F ×4 at 0.3389 0.0000 0.1997; neighbours 3 Fe at 2.00–2.19 Å
Volume 61.4 Å³ per formula unit, formation energy -1.651 eV/atom

### FeOF
Space group Pm (No. 6), 36 atoms in the conventional cell
Cell: a = 9.215 Å, b = 3.036 Å, c = 13.838 Å, β = 90.04 °
Fe ×1 at 0.9936 0.5000 0.9957; neighbours 4 O at 1.90–1.96 Å, 2 F at 2.12 Å
Fe ×1 at 0.9785 0.5000 0.3208; neighbours 2 O at 1.85 Å, 4 F at 1.98–2.13 Å
Fe ×1 at 0.9985 0.5000 0.6758; neighbours 5 O at 1.93–2.02 Å, 1 F at 2.18 Å
Fe ×1 at 0.7660 0.0000 0.1552; neighbours 3 O at 1.87–1.96 Å, 3 F at 2.02–2.13 Å
Fe ×1 at 0.7534 0.0000 0.5210; neighbours 3 O at 1.80–1.95 Å, 3 F at 2.11–2.15 Å
Fe ×1 at 0.7773 0.0000 0.8357; neighbours 3 O at 1.84–1.88 Å, 3 F at 2.11–2.18 Å
Fe ×1 at 0.4884 0.5000 0.3301; neighbours 3 O at 1.90–1.93 Å, 3 F at 2.03–2.11 Å
Fe ×1 at 0.4739 0.5000 0.9879; neighbours 3 O at 1.87–1.92 Å, 3 F at 2.04–2.16 Å
Fe ×1 at 0.5074 0.5000 0.6666; neighbours 1 O at 1.83 Å, 5 F at 1.94–2.02 Å
Fe ×1 at 0.2769 0.0000 0.1622; neighbours 3 O at 1.88–1.90 Å, 3 F at 2.02–2.16 Å
Fe ×1 at 0.2594 0.0000 0.4881; neighbours 2 O at 1.89 Å, 4 F at 1.98–2.06 Å
Fe ×1 at 0.2264 0.0000 0.8412; neighbours 4 O at 1.89–1.99 Å, 2 F at 2.21 Å
O ×1 at 0.8937 0.0000 0.2684; neighbours 3 Fe at 1.85–1.96 Å
O ×1 at 0.9093 0.0000 0.6000; neighbours 3 Fe at 1.80–2.02 Å
O ×1 at 0.9022 0.0000 0.9396; neighbours 3 Fe at 1.84–1.90 Å
O ×1 at 0.8517 0.5000 0.1013; neighbours 3 Fe at 1.87–1.96 Å
O ×1 at 0.8399 0.5000 0.7673; neighbours 3 Fe at 1.88–1.93 Å
O ×1 at 0.6443 0.5000 0.5711; neighbours 3 Fe at 1.83–1.95 Å
O ×1 at 0.4034 0.0000 0.2706; neighbours 3 Fe at 1.90 Å
O ×1 at 0.4014 0.0000 0.9250; neighbours 3 Fe at 1.87–1.99 Å
O ×1 at 0.3513 0.5000 0.0998; neighbours 3 Fe at 1.88–1.92 Å
O ×1 at 0.3538 0.5000 0.4372; neighbours 3 Fe at 1.89–1.93 Å
O ×1 at 0.1502 0.5000 0.9053; neighbours 3 Fe at 1.89–1.91 Å
O ×1 at 0.1035 0.0000 0.7312; neighbours 3 Fe at 1.90–1.96 Å
F ×1 at 0.8469 0.5000 0.4355; neighbours 3 Fe at 2.00–2.11 Å
F ×1 at 0.6491 0.5000 0.2301; neighbours 3 Fe at 2.03–2.13 Å
F ×1 at 0.6510 0.5000 0.8998; neighbours 3 Fe at 2.04–2.11 Å
F ×1 at 0.5974 0.0000 0.0623; neighbours 3 Fe at 2.02–2.16 Å
F ×1 at 0.6082 0.0000 0.3993; neighbours 3 Fe at 2.11–2.15 Å
F ×1 at 0.5902 0.0000 0.7389; neighbours 3 Fe at 1.97–2.18 Å
F ×1 at 0.3963 0.0000 0.6054; neighbours 3 Fe at 2.02–2.06 Å
F ×1 at 0.3529 0.5000 0.7618; neighbours 3 Fe at 1.94–2.21 Å
F ×1 at 0.1525 0.5000 0.2367; neighbours 3 Fe at 1.98–2.16 Å
F ×1 at 0.1579 0.5000 0.5596; neighbours 3 Fe at 2.04–2.18 Å
F ×1 at 0.1002 0.0000 0.0760; neighbours 3 Fe at 2.02–2.12 Å
F ×1 at 0.0924 0.0000 0.3975; neighbours 3 Fe at 1.98–2.13 Å
Volume 32.3 Å³ per formula unit, formation energy -2.071 eV/atom

### Fe10O11F9
Space group Pm (No. 6), 30 atoms in the conventional cell
Cell: a = 4.616 Å, b = 14.985 Å, c = 4.621 Å, β = 92.11 °
Fe ×2 at 0.9977 0.8961 0.0161; neighbours 3 O at 1.87–1.98 Å, 3 F at 1.99–2.03 Å
Fe ×2 at 0.9460 0.3008 0.9939; neighbours 3 O at 1.86–1.90 Å, 3 F at 2.05–2.12 Å
Fe ×1 at 0.0078 0.5000 0.0542; neighbours 3 O at 1.85–1.90 Å, 3 F at 2.06–2.10 Å
Fe ×1 at 0.4962 0.0000 0.5090; neighbours 4 O at 1.86 Å, 2 F at 2.05–2.07 Å
Fe ×2 at 0.5172 0.3979 0.4790; neighbours 3 O at 1.89–1.92 Å, 3 F at 2.02–2.14 Å
Fe ×2 at 0.5357 0.1917 0.4908; neighbours 4 O at 1.91–1.98 Å, 2 F at 2.14 Å
O ×2 at 0.8062 0.1988 0.1895; neighbours 3 Fe at 1.87–1.91 Å
O ×2 at 0.8029 0.4002 0.1960; neighbours 3 Fe at 1.89 Å
O ×2 at 0.6996 0.9083 0.7003; neighbours 3 Fe at 1.87–1.98 Å
O ×2 at 0.6809 0.2985 0.6821; neighbours 3 Fe at 1.86–1.94 Å
O ×2 at 0.3076 0.9069 0.3128; neighbours 3 Fe at 1.86–1.98 Å
O ×1 at 0.3152 0.5000 0.3233; neighbours 3 Fe at 1.85–1.92 Å
F ×1 at 0.8087 0.0000 0.1989; neighbours 3 Fe at 1.99–2.07 Å
F ×1 at 0.7151 0.5000 0.7061; neighbours 3 Fe at 2.05 Å
F ×2 at 0.2946 0.2977 0.2834; neighbours 3 Fe at 2.02–2.14 Å
F ×1 at 0.1924 0.0000 0.8205; neighbours 3 Fe at 2.03–2.05 Å
F ×2 at 0.1978 0.3999 0.8041; neighbours 3 Fe at 2.10–2.14 Å
F ×2 at 0.1960 0.2004 0.7959; neighbours 3 Fe at 2.01–2.15 Å
Volume 319.4 Å³ per formula unit, formation energy -1.999 eV/atom

### Fe4O7F
Space group Cm (No. 8), 24 atoms in the conventional cell
Cell: a = 9.054 Å, b = 5.806 Å, c = 4.543 Å, β = 93.09 °
Fe ×2 at 0.4963 0.5000 0.5071; neighbours 6 O at 1.84–2.18 Å
Fe ×2 at 0.0084 0.5000 0.4837; neighbours 5 O at 1.87–1.96 Å, 1 F at 2.04 Å
Fe ×4 at 0.2450 0.2566 0.0092; neighbours 5 O at 1.85–1.90 Å, 1 F at 2.06 Å
O ×2 at 0.1456 0.5000 0.1919; neighbours 3 Fe at 1.87–1.89 Å
O ×2 at 0.6653 0.5000 0.1835; neighbours 3 Fe at 1.85–2.18 Å
O ×4 at 0.9014 0.2389 0.3051; neighbours 3 Fe at 1.85–1.95 Å
O ×4 at 0.0990 0.7637 0.6943; neighbours 3 Fe at 1.84–1.96 Å
O ×2 at 0.3346 0.5000 0.8137; neighbours 3 Fe at 1.88–2.07 Å
F ×2 at 0.8587 0.5000 0.8027; neighbours 3 Fe at 2.04–2.06 Å
Volume 119.2 Å³ per formula unit, formation energy -1.444 eV/atom

### Fe4O7F
Space group C2/m (No. 12), 48 atoms in the conventional cell
Cell: a = 8.789 Å, b = 6.334 Å, c = 8.646 Å, β = 98.07 °
Fe ×4 at 0.1368 0.0000 0.6128; neighbours 5 O at 1.87–1.97 Å, 1 F at 2.14 Å
Fe ×4 at 0.3704 0.0000 0.8792; neighbours 6 O at 1.88–2.05 Å
Fe ×2 at 0.5000 0.0000 0.5000; neighbours 6 O at 1.84–1.97 Å
Fe ×4 at 0.2667 0.0000 0.2458; neighbours 5 O at 1.81–1.96 Å, 1 F at 2.06 Å
Fe ×2 at 0.5000 0.5000 0.0000; neighbours 4 O at 1.95 Å, 2 F at 1.96 Å
O ×8 at 0.2480 0.1917 0.7501; neighbours 3 Fe at 1.87–1.96 Å
O ×4 at 0.5000 0.3104 0.5000; neighbours 3 Fe at 1.87–1.97 Å
O ×4 at 0.2883 0.0000 0.4658; neighbours 3 Fe at 1.84–1.97 Å
O ×4 at 0.5184 0.0000 0.7156; neighbours 3 Fe at 1.85–2.05 Å
O ×4 at 0.7760 0.0000 0.9654; neighbours 3 Fe at 1.81–1.99 Å
O ×4 at 0.5000 0.1915 0.0000; neighbours 3 Fe at 1.88–1.95 Å
F ×4 at 0.0306 0.0000 0.2294; neighbours 3 Fe at 1.96–2.14 Å
Volume 119.1 Å³ per formula unit, formation energy -1.454 eV/atom

### Fe4O3F5
Space group P-1 (No. 2), 24 atoms in the conventional cell
Cell: a = 4.627 Å, b = 7.644 Å, c = 7.750 Å, α = 105.45 °, β = 90.28 °, γ = 90.70 °
Fe ×2 at 0.5519 0.8672 0.1380; neighbours 2 O at 1.85–1.87 Å, 4 F at 2.01–2.22 Å
Fe ×2 at 0.5180 0.6337 0.4005; neighbours 3 O at 1.88–1.98 Å, 3 F at 2.02–2.13 Å
Fe ×1 at 0.0000 0.5000 0.0000; neighbours 2 O at 1.99 Å, 4 F at 2.04–2.07 Å
Fe ×2 at 0.0432 0.2603 0.2382; neighbours 2 O at 1.85 Å, 4 F at 2.00–2.11 Å
Fe ×1 at 0.0000 0.0000 0.5000; neighbours 2 O at 1.96 Å, 4 F at 2.09–2.17 Å
O ×2 at 0.1968 0.2773 0.0217; neighbours 3 Fe at 1.85–1.99 Å
O ×2 at 0.2963 0.4101 0.3988; neighbours 3 Fe at 1.85–1.98 Å
O ×2 at 0.3037 0.1548 0.6427; neighbours 3 Fe at 1.87–1.96 Å
F ×2 at 0.2078 0.0254 0.2567; neighbours 3 Fe at 2.00–2.17 Å
F ×2 at 0.2169 0.5325 0.7776; neighbours 3 Fe at 2.03–2.07 Å
F ×2 at 0.1997 0.7750 0.5510; neighbours 3 Fe at 2.02–2.09 Å
F ×2 at 0.2973 0.6587 0.1671; neighbours 3 Fe at 2.03–2.13 Å
F ×2 at 0.3020 0.8993 0.9032; neighbours 3 Fe at 2.01–2.22 Å
Volume 132.1 Å³ per formula unit, formation energy -2.161 eV/atom

### Fe5O7F3
Space group P1 (No. 1), 30 atoms in the conventional cell
Cell: a = 4.566 Å, b = 4.567 Å, c = 14.752 Å, α = 90.20 °, β = 90.26 °, γ = 91.06 °
Fe ×1 at 0.0009 0.9994 1.0000; neighbours 4 O at 1.87–2.00 Å, 2 F at 1.97 Å
Fe ×1 at 0.0017 0.0002 0.8010; neighbours 4 O at 1.89–1.97 Å, 2 F at 2.00 Å
Fe ×1 at 0.9560 0.9862 0.5950; neighbours 4 O at 1.89–1.99 Å, 2 F at 2.03–2.12 Å
Fe ×1 at 0.0149 0.0425 0.4052; neighbours 4 O at 1.89–1.98 Å, 2 F at 2.03–2.13 Å
Fe ×1 at 0.9820 0.0166 0.1987; neighbours 4 O at 1.86–1.98 Å, 2 F at 2.05 Å
Fe ×1 at 0.4709 0.5263 0.9019; neighbours 5 O at 1.85–1.89 Å, 1 F at 2.10 Å
Fe ×1 at 0.4876 0.5122 0.5002; neighbours 4 O at 1.85–1.95 Å, 2 F at 2.07 Å
Fe ×1 at 0.5336 0.4774 0.7080; neighbours 4 O at 1.88–1.97 Å, 2 F at 2.06–2.11 Å
Fe ×1 at 0.5169 0.4722 0.2924; neighbours 4 O at 1.89–1.97 Å, 2 F at 2.06–2.08 Å
Fe ×1 at 0.5242 0.4789 0.0978; neighbours 5 O at 1.84–1.89 Å, 1 F at 2.09 Å
O ×1 at 0.8079 0.1764 0.7025; neighbours 3 Fe at 1.88–1.94 Å
O ×1 at 0.7865 0.2134 0.5002; neighbours 3 Fe at 1.91–1.95 Å
O ×1 at 0.8199 0.1967 0.2998; neighbours 3 Fe at 1.86–1.93 Å
O ×1 at 0.8116 0.1892 0.0951; neighbours 3 Fe at 1.87–1.89 Å
O ×1 at 0.3095 0.3152 0.9997; neighbours 3 Fe at 1.88–2.00 Å
O ×1 at 0.3005 0.3105 0.8085; neighbours 3 Fe at 1.85–1.97 Å
O ×1 at 0.3196 0.3270 0.4007; neighbours 3 Fe at 1.85–1.95 Å
O ×1 at 0.3150 0.2986 0.1902; neighbours 3 Fe at 1.85–1.98 Å
O ×1 at 0.6848 0.6907 0.9999; neighbours 3 Fe at 1.89–2.00 Å
O ×1 at 0.6886 0.6982 0.8094; neighbours 3 Fe at 1.86–1.97 Å
O ×1 at 0.6744 0.6786 0.5998; neighbours 3 Fe at 1.85–1.95 Å
O ×1 at 0.7018 0.6865 0.1911; neighbours 3 Fe at 1.84–1.97 Å
O ×1 at 0.1836 0.8161 0.9025; neighbours 3 Fe at 1.87–1.91 Å
O ×1 at 0.1997 0.8005 0.5002; neighbours 3 Fe at 1.88–1.99 Å
F ×1 at 0.7938 0.2057 0.9021; neighbours 3 Fe at 1.97–2.10 Å
F ×1 at 0.2904 0.2849 0.6055; neighbours 3 Fe at 2.03–2.07 Å
F ×1 at 0.7131 0.7117 0.3951; neighbours 3 Fe at 2.03–2.07 Å
F ×1 at 0.1945 0.7835 0.7002; neighbours 3 Fe at 2.00–2.12 Å
F ×1 at 0.2023 0.7976 0.0992; neighbours 3 Fe at 1.97–2.09 Å
F ×1 at 0.2140 0.8070 0.2979; neighbours 3 Fe at 2.05–2.13 Å
Volume 153.8 Å³ per formula unit, formation energy -1.730 eV/atom